## Relaxed crystal structure (calculated, from a machine-learned potential, ±0.03 eV/atom)

### CoSeO5
Space group C2/c (No. 15), 28 atoms in the conventional cell
Cell: a = 6.337 Å, b = 8.156 Å, c = 6.687 Å, β = 113.89 °
Co ×4 at 0.5000 0.5000 0.5000; neighbours 6 O at 1.80–1.91 Å
Se ×4 at 0.5000 0.8173 0.7500; neighbours 4 O at 1.64 Å
O ×8 at 0.3097 0.9340 0.5623; neighbours 1 Se at 1.65 Å, 1 Co at 1.91 Å
O ×4 at 0.5000 0.4191 0.7500; neighbours 2 Co at 1.80 Å
O ×8 at 0.6289 0.7060 0.6276; neighbours 1 Se at 1.64 Å, 1 Co at 1.91 Å
Volume 79.0 Å³ per formula unit, formation energy -0.686 eV/atom